Relaxed crystal structures (computed, ±1.2 kcal/mol per atom)

### CsPrZnTe3
Space group Cmcm (No. 63), 24 atoms in the conventional cell
Cell: a = 4.457 Å, b = 16.593 Å, c = 11.868 Å
Cs ×4 at 0.0000 0.2432 0.7500; neighbours 8 Te at 3.78–4.19 Å, 2 Zn at 4.23 Å, 2 Cs at 4.46 Å, 6 Pr at 5.19–5.48 Å
Pr ×4 at 0.5000 0.0000 0.0000; neighbours 6 Te at 3.13–3.15 Å, 4 Zn at 3.77 Å, 2 Pr at 4.46 Å, 6 Cs at 5.19–5.48 Å
Zn ×4 at 0.5000 0.4602 0.7500; neighbours 4 Te at 2.65–2.77 Å, 4 Pr at 3.77 Å, 2 Cs at 4.23 Å
Te ×8 at 0.5000 0.3737 0.5626; neighbours 1 Zn at 2.65 Å, 2 Pr at 3.15 Å, 3 Cs at 3.82–4.19 Å
Te ×4 at 0.0000 0.4406 0.2500; neighbours 2 Zn at 2.77 Å, 2 Pr at 3.13 Å, 2 Cs at 3.78 Å
Volume 219.4 Å³ per formula unit, formation energy -182 kcal/mol

### Ba6Gd2Fe4O15
Space group P2/c (No. 13), 54 atoms in the conventional cell
Cell: a = 8.049 Å, b = 5.971 Å, c = 18.429 Å, β = 91.04 °
Ba ×4 at 0.4975 0.2452 0.0768; neighbours 10 O at 2.53–3.43 Å
Ba ×4 at 0.0258 0.2477 0.0897; neighbours 9 O at 2.71–3.14 Å
Ba ×2 at 0.0000 0.2918 0.7500; neighbours 10 O at 2.63–3.56 Å
Ba ×2 at 0.5000 0.3412 0.7500; neighbours 8 O at 2.63–3.01 Å
Gd ×4 at 0.2457 0.2532 0.9085; neighbours 6 O at 2.25–2.35 Å
Fe ×4 at 0.2452 0.2547 0.5611; neighbours 4 O at 1.88–1.90 Å
Fe ×4 at 0.2298 0.2161 0.2641; neighbours 4 O at 1.83–1.89 Å
O ×2 at 0.0000 0.7953 0.7500; neighbours 2 Fe at 1.86 Å, 4 Ba at 2.97–3.01 Å
O ×4 at 0.2342 0.4840 0.0047; neighbours 1 Fe at 1.88 Å, 1 Gd at 2.25 Å, 4 Ba at 2.71–3.14 Å
O ×4 at 0.0429 0.2319 0.6104; neighbours 1 Fe at 1.88 Å, 1 Gd at 2.35 Å, 3 Ba at 2.63–3.13 Å
O ×4 at 0.2306 0.9793 0.9917; neighbours 1 Fe at 1.90 Å, 1 Gd at 2.25 Å, 4 Ba at 2.87–3.08 Å
O ×4 at 0.3046 0.6621 0.6795; neighbours 1 Fe at 1.83 Å, 4 Ba at 2.53–3.56 Å
O ×4 at 0.2538 0.5699 0.8395; neighbours 1 Fe at 1.89 Å, 1 Gd at 2.28 Å, 4 Ba at 2.74–3.09 Å
O ×4 at 0.2738 0.0678 0.8011; neighbours 1 Fe at 1.86 Å, 1 Gd at 2.28 Å, 3 Ba at 2.63–3.43 Å
O ×4 at 0.4700 0.2378 0.5903; neighbours 1 Fe at 1.88 Å, 1 Gd at 2.29 Å, 4 Ba at 2.90–3.11 Å
Volume 442.8 Å³ per formula unit, formation energy -1717 kcal/mol

### C4N8TeS4Cl2O2
Space group P1 (No. 1), 42 atoms in the conventional cell
Cell: a = 7.137 Å, b = 9.299 Å, c = 11.860 Å, α = 88.89 °, β = 88.89 °, γ = 70.35 °
Te ×1 at 0.9012 0.6667 0.4139; neighbours 3 N at 1.94–2.36 Å, 1 S at 2.60 Å
Te ×1 at 0.9168 0.1692 0.0857; neighbours 3 N at 1.93–2.27 Å, 1 S at 2.59 Å
C ×1 at 0.8912 0.5234 0.6389; neighbours 2 N at 1.27–1.36 Å, 1 S at 1.91 Å
C ×1 at 0.9736 0.8932 0.2170; neighbours 2 N at 1.30–1.33 Å, 1 S at 1.81 Å
C ×1 at 0.9502 0.3970 0.2782; neighbours 2 N at 1.28–1.34 Å, 1 S at 1.82 Å
C ×1 at 0.9186 0.0605 0.8517; neighbours 2 N at 1.27–1.40 Å, 1 S at 1.83 Å
C ×1 at 0.0157 0.8613 0.5937; neighbours 2 N at 1.17–1.32 Å
C ×1 at 0.2872 0.7829 0.0087; neighbours 2 N at 1.17–1.32 Å
C ×1 at 0.1875 0.2247 0.4786; neighbours 2 N at 1.17–1.30 Å
C ×1 at 0.0128 0.4219 0.9581; neighbours 2 N at 1.17–1.32 Å
S ×1 at 0.1589 0.4983 0.6776; neighbours 1 O at 1.47 Å, 1 C at 1.91 Å, 1 S at 2.30 Å
S ×1 at 0.7390 0.8892 0.1646; neighbours 1 O at 1.49 Å, 1 C at 1.81 Å, 1 S at 2.52 Å
S ×1 at 0.7055 0.3903 0.3180; neighbours 1 O at 1.50 Å, 1 C at 1.82 Å, 1 S at 2.28 Å
S ×1 at 0.1767 0.0191 0.8033; neighbours 1 O at 1.46 Å, 1 C at 1.83 Å, 1 S at 2.40 Å
S ×1 at 0.2323 0.6179 0.5199; neighbours 1 N at 1.61 Å, 1 S at 2.30 Å, 1 Te at 2.60 Å
S ×1 at 0.9213 0.8182 0.9792; neighbours 2 N at 1.57–1.65 Å, 1 S at 2.52 Å
S ×1 at 0.8216 0.2163 0.4606; neighbours 1 N at 1.57 Å, 1 S at 2.28 Å
S ×1 at 0.2325 0.1481 0.9661; neighbours 1 N at 1.61 Å, 1 S at 2.40 Å, 1 Te at 2.59 Å
N ×1 at 0.8138 0.5497 0.5414; neighbours 1 C at 1.27 Å, 1 Te at 2.05 Å
N ×1 at 0.0471 0.9979 0.1840; neighbours 1 C at 1.30 Å, 1 Te at 1.93 Å
N ×1 at 0.0268 0.4893 0.3213; neighbours 1 C at 1.28 Å, 1 Te at 1.94 Å
N ×1 at 0.8861 0.0012 0.9567; neighbours 1 C at 1.40 Å, 1 S at 1.65 Å, 1 Te at 2.27 Å
N ×1 at 0.8137 0.4994 0.7399; neighbours 1 C at 1.36 Å, 1 Cl at 1.66 Å
N ×1 at 0.0697 0.7728 0.2809; neighbours 1 C at 1.33 Å, 1 Cl at 1.72 Å, 1 Te at 2.36 Å
N ×1 at 0.0483 0.2832 0.2091; neighbours 1 C at 1.34 Å, 1 Cl at 1.71 Å, 1 Te at 2.22 Å
N ×1 at 0.7992 0.1652 0.7916; neighbours 1 C at 1.27 Å, 1 Cl at 1.70 Å
N ×1 at 0.2046 0.7822 0.5716; neighbours 1 C at 1.32 Å, 1 S at 1.61 Å
N ×1 at 0.1464 0.7218 0.9989; neighbours 1 C at 1.32 Å, 1 S at 1.57 Å
N ×1 at 0.0522 0.1590 0.4784; neighbours 1 C at 1.30 Å, 1 S at 1.57 Å
N ×1 at 0.1731 0.3190 0.9154; neighbours 1 C at 1.32 Å, 1 S at 1.61 Å
N ×1 at 0.8458 0.9299 0.6063; neighbours 1 C at 1.17 Å
N ×1 at 0.4195 0.8303 0.0117; neighbours 1 C at 1.17 Å
N ×1 at 0.3189 0.2733 0.4823; neighbours 1 C at 1.17 Å
N ×1 at 0.8741 0.5112 0.0011; neighbours 1 C at 1.17 Å
Cl ×1 at 0.5668 0.5742 0.7482; neighbours 1 N at 1.66 Å
Cl ×1 at 0.3163 0.7529 0.2938; neighbours 1 N at 1.72 Å
Cl ×1 at 0.2921 0.2689 0.1932; neighbours 1 N at 1.71 Å
Cl ×1 at 0.5572 0.2292 0.8356; neighbours 1 N at 1.70 Å
O ×1 at 0.1762 0.1293 0.7136; neighbours 1 S at 1.46 Å
O ×1 at 0.6584 0.2921 0.2314; neighbours 1 S at 1.50 Å
O ×1 at 0.7065 0.7533 0.2184; neighbours 1 S at 1.49 Å
O ×1 at 0.1446 0.6164 0.7616; neighbours 1 S at 1.47 Å
Volume 370.5 Å³ per formula unit, formation energy 267 kcal/mol

### PrVSb3
Space group P2_1/m (No. 11), 20 atoms in the conventional cell
Cell: a = 7.836 Å, b = 6.129 Å, c = 10.486 Å, β = 100.69 °
Pr ×2 at 0.5801 0.7500 0.1378; neighbours 9 Sb at 3.20–3.90 Å, 2 V at 3.50 Å, 5 Pr at 4.09–4.81 Å
Pr ×2 at 0.0674 0.7500 0.8045; neighbours 8 Sb at 3.17–3.21 Å, 2 V at 3.55 Å, 3 Pr at 4.09–4.81 Å
V ×4 at 0.6877 0.0400 0.6598; neighbours 2 V at 2.57–3.55 Å, 6 Sb at 2.73–2.87 Å, 2 Pr at 3.50–3.55 Å
Sb ×4 at 0.7818 0.5049 0.9307; neighbours 1 V at 2.81 Å, 3 Sb at 3.00–3.18 Å, 4 Pr at 3.18–3.28 Å
Sb ×2 at 0.5384 0.2500 0.2399; neighbours 2 V at 2.85 Å, 3 Sb at 3.00–3.18 Å, 4 Pr at 3.21–3.90 Å
Sb ×2 at 0.8262 0.2500 0.4729; neighbours 2 V at 2.73 Å, 2 Sb at 2.79–3.00 Å, 1 Pr at 3.17 Å
Sb ×2 at 0.6274 0.7500 0.4518; neighbours 4 V at 2.79–2.84 Å, 1 Pr at 3.24 Å
Sb ×2 at 0.9798 0.7500 0.2760; neighbours 1 Sb at 2.79 Å, 2 V at 2.87 Å, 3 Pr at 3.18–3.20 Å
Volume 123.7 Å³ per formula unit, formation energy -55 kcal/mol

### Li2FeF5
Space group P2_1/c (No. 14), 64 atoms in the conventional cell
Cell: a = 4.998 Å, b = 7.064 Å, c = 18.883 Å, β = 94.69 °
Li ×4 at 0.5245 0.5179 0.6686; neighbours 5 F at 1.97–2.12 Å
Li ×4 at 0.0519 0.3020 0.0860; neighbours 6 F at 1.89–2.29 Å
Li ×4 at 0.0452 0.2994 0.7334; neighbours 4 F at 1.81–2.04 Å
Li ×4 at 0.5390 0.3263 0.5226; neighbours 4 F at 1.84–1.97 Å
Fe ×4 at 0.4617 0.5330 0.8490; neighbours 6 F at 1.87–1.98 Å
Fe ×4 at 0.9900 0.3133 0.4063; neighbours 6 F at 1.89–2.00 Å
F ×4 at 0.1225 0.3546 0.3156; neighbours 1 Fe at 1.91 Å, 2 Li at 1.91–1.98 Å
F ×4 at 0.6828 0.5761 0.5527; neighbours 2 Li at 1.86–1.97 Å, 1 Fe at 1.92 Å
F ×4 at 0.2022 0.4542 0.6010; neighbours 1 Fe at 1.90 Å, 2 Li at 1.97–2.02 Å
F ×4 at 0.3900 0.3866 0.0596; neighbours 2 Li at 1.84–1.90 Å, 1 Fe at 1.91 Å
F ×4 at 0.2182 0.3709 0.1816; neighbours 2 Li at 1.81–1.98 Å, 1 Fe at 1.87 Å
F ×4 at 0.7259 0.2256 0.1599; neighbours 1 Fe at 1.95 Å, 3 Li at 2.01–2.29 Å
F ×4 at 0.3330 0.4718 0.7544; neighbours 1 Fe at 1.90 Å, 2 Li at 1.90–1.97 Å
F ×4 at 0.6456 0.2856 0.8584; neighbours 2 Fe at 1.98–2.00 Å, 1 Li at 2.12 Å
F ×4 at 0.1542 0.4387 0.8978; neighbours 2 Fe at 1.97 Å, 1 Li at 2.14 Å
F ×4 at 0.8715 0.2506 0.9960; neighbours 2 Li at 1.86–1.89 Å, 1 Fe at 1.89 Å
Volume 83.1 Å³ per formula unit, formation energy -532 kcal/mol

### Li2CuF4
Space group Pc (No. 7), 14 atoms in the conventional cell
Cell: a = 5.593 Å, b = 5.205 Å, c = 5.448 Å, β = 118.76 °
Li ×2 at 0.5564 0.7028 0.0824; neighbours 5 F at 1.87–2.09 Å
Li ×2 at 0.2853 0.2357 0.0200; neighbours 6 F at 1.91–2.17 Å
Cu ×2 at 0.9907 0.2408 0.4556; neighbours 5 F at 1.89–2.20 Å
F ×2 at 0.6358 0.6193 0.7555; neighbours 3 Li at 1.87–2.08 Å, 1 Cu at 1.89 Å
F ×2 at 0.1683 0.5884 0.7763; neighbours 1 Cu at 1.91 Å, 3 Li at 2.02–2.17 Å
F ×2 at 0.3437 0.0972 0.7005; neighbours 3 Li at 1.91–2.05 Å, 1 Cu at 1.92 Å
F ×2 at 0.8941 0.1281 0.7330; neighbours 2 Li at 1.88–2.06 Å, 2 Cu at 1.93–2.20 Å
Volume 69.5 Å³ per formula unit, formation energy -422 kcal/mol